Numbers of S neighbours of U, 175 sites with S alone (calculated, from a machine-learned potential)

| neighbours | share |
| --- | --- |
| 8 | 57% |
| 6 | 27% |
| 9 | 6% |
| 7 | 6% |
| 5 | 2% |
| other | 2% |

U2S3 polymorphs (±0.8 kcal/mol)

1) Pnma, 124.2 Å³ per formula unit, energy above the lowest 21.9 kcal/mol; a = 10.390 Å, b = 3.993 Å, c = 11.971 Å
   U (0.989, 0.250, 0.346): 6 S at 2.71–2.84 Å
   U (0.319, 0.250, 0.515): 6 S at 2.72–2.82 Å
   S (0.857, 0.250, 0.553): 5 U at 2.82–2.84 Å
   S (0.823, 0.750, 0.294): 3 U at 2.71 Å
   S (0.960, 0.750, 0.882): 4 U at 2.76–2.80 Å

2) Pnma, 107.9 Å³ per formula unit, energy above the lowest 0.0 kcal/mol; a = 10.676 Å, b = 3.878 Å, c = 10.425 Å
   U (0.489, 0.750, 0.815): 7 S at 2.76–2.80 Å
   U (0.808, 0.750, 0.007): 8 S at 2.84–3.26 Å
   S (0.549, 0.750, 0.373): 5 U at 2.79–2.86 Å
   S (0.377, 0.750, 0.055): 5 U at 2.76–2.84 Å
   S (0.728, 0.750, 0.705): 5 U at 2.79–3.26 Å